Bond lengths by coordination number (computed, machine-learned potential)

| bond | neighbours | average length, median (Å) | average length, middle 80% (Å) | crystals | example |
| --- | --- | --- | --- | --- | --- |
| In–N | 2 | 2.31 | 2.11–2.48 | 7 | InFe2N2 |
| In–N | 3 | 2.23 | 2.10–2.35 | 15 | Ca3InN3 |
| In–N | 4 | 2.16 | 2.13–2.24 | 34 | Y2InN3 |
| In–N | 5 | 2.27 | 2.24–2.30 | 8 | In2Ge5N8 |
| In–N | 6 | 2.30 | 2.22–2.62 | 13 | InCN2 |

---

- In(III)–N: neighbours 4, average length, median 2.15 Å, average length, middle 80% 2.13–2.23 Å, crystals 18, example In2GaN3

---

- In–Br: neighbours 4, average length, median 2.50 Å, average length, middle 80% 2.50–3.30 Å, crystals 10, example In5Br7
- In–Br: neighbours 5, average length, median 3.17 Å, average length, middle 80% 2.60–3.33 Å, crystals 4, example InBr
- In–Br: neighbours 6, average length, median 2.67 Å, average length, middle 80% 2.64–3.29 Å, crystals 62, example InGaBr4
- In–Br: neighbours 7, average length, median 3.38 Å, average length, middle 80% 3.36–3.42 Å, crystals 7, example In4Br7
- In–Br: neighbours 8, average length, median 3.39 Å, average length, middle 80% 3.33–3.48 Å, crystals 16, example AlInBr4

---

bond: In(I)–Cl
neighbours: 6
average length, median (Å): 2.98
average length, middle 80% (Å): 2.49–3.28
crystals: 13
example: Cs2YInCl6

---

| bond | neighbours | average length, median (Å) | average length, middle 80% (Å) | crystals | example |
| --- | --- | --- | --- | --- | --- |
| Sb–I | 6 | 2.97 | 2.96–3.03 | 34 | C3H18I9N9Sb2 |

---

bond,neighbours,"average length, median (Å)","average length, middle 80% (Å)",crystals,example
Sb(III)–I,6,2.97,2.96–3.01,20,K2NaSbI6